Solid-state reactions, energies at 0 K (computed)

Y2O3 + 2 NdN → 2 YN + Nd2O3   -4 ± 7 kcal/mol
4 NaF + HfS2 → 2 Na2S + HfF4   32 ± 6 kcal/mol
3 ZnO + Y2Se3 → 3 ZnSe + Y2O3   -82 ± 8 kcal/mol
BeF2 + CaTe → BeTe + CaF2   14 ± 3 kcal/mol
6 NaCl + Al2S3 → 3 Na2S + 2 AlCl3   138 ± 9 kcal/mol
6 LiF + Lu2Te3 → 3 Li2Te + 2 LuF3   17 ± 12 kcal/mol
Al2Te3 + 2 GaF3 → 2 AlF3 + Ga2Te3   -164 ± 9 kcal/mol
Na2Se + BeF2 → 2 NaF + BeSe   11 ± 4 kcal/mol

* * *

2 KBr + CdCl2 → 2 KCl + CdBr2   -11 ± 5 kJ/mol
3 BeTe + Nd2Se3 → 3 BeSe + Nd2Te3   -54 ± 30 kJ/mol
3 CaF2 + 2 NdN → Ca3N2 + 2 NdF3   502 ± 40 kJ/mol
2 KI + ZnCl2 → 2 KCl + ZnI2   -13 ± 5 kJ/mol
6 AgCl + Nd2Se3 → 3 Ag2Se + 2 NdCl3   -371 ± 50 kJ/mol
MgBr2 + BaI2 → MgI2 + BaBr2   7 ± 4 kJ/mol
3 AgCl + LuN → Ag3N + LuCl3   134 ± 30 kJ/mol
3 CdTe + 2 NdCl3 → 3 CdCl2 + Nd2Te3   369 ± 40 kJ/mol

* * *

Sr3N2 + 3 ZnF2 → 3 SrF2 + Zn3N2
Formation energies (kJ/mol): Sr3N2 −286.0; ZnF2 −772.5; SrF2 −1231.9; Zn3N2 −23.1.
ΔE = 3×(−1231.9) + 1×(−23.1) − 1×(−286.0) − 3×(−772.5) ≈ −1115 ± 50 kJ/mol

2 KBr + SrI2 → 2 KI + SrBr2
Formation energies (kJ/mol): KBr −387; SrI2 −568; KI −329; SrBr2 −710.
ΔE = 2×(−329) + 1×(−710) − 2×(−387) − 1×(−568) = −26 ± 5 kJ/mol

2 Ag2S + HfTe2 → 2 Ag2Te + HfS2
Formation energies (kJ/mol): Ag2S −29.8; HfTe2 −286.6; Ag2Te −32.9; HfS2 −515.1.
ΔE = 2×(−32.9) + 1×(−515.1) − 2×(−29.8) − 1×(−286.6) ≈ −235 ± 30 kJ/mol

Li2O + BeI2 → 2 LiI + BeO
Formation energies (kJ/mol): Li2O −601; BeI2 −210; LiI −272; BeO −611.
ΔE = 2×(−272) + 1×(−611) − 1×(−601) − 1×(−210) = −344 ± 10 kJ/mol

Cs2O + BeF2 → 2 CsF + BeO
Formation energies (kJ/mol): Cs2O −339; BeF2 −1035; CsF −555; BeO −611.
ΔE = 2×(−555) + 1×(−611) − 1×(−339) − 1×(−1035) = −347 ± 10 kJ/mol

2 RbF + ZnCl2 → 2 RbCl + ZnF2
Formation energies (kJ/mol): RbF −558; ZnCl2 −420; RbCl −436; ZnF2 −773.
ΔE = 2×(−436) + 1×(−773) − 2×(−558) − 1×(−420) = −109 ± 5 kJ/mol

6 KCl + Nd2Te3 → 3 K2Te + 2 NdCl3
Formation energies (kJ/mol): KCl −437; Nd2Te3 −831; K2Te −343; NdCl3 −1038.
ΔE = 3×(−343) + 2×(−1038) − 6×(−437) − 1×(−831) = 348 ± 50 kJ/mol

YBr3 + LuN → YN + LuBr3
Formation energies (kJ/mol): YBr3 −834.01; LuN −386.64; YN −371.94; LuBr3 −768.22.
ΔE = 1×(−371.94) + 1×(−768.22) − 1×(−834.01) − 1×(−386.64) ≈ 80 ± 20 kJ/mol